# Ca4MgAs4O27 polymorphs (computed, from a machine-learned potential, ±7 meV/atom)

1) P1, 532.3 Å³ per formula unit, relative energy 102 meV/atom
   Ca: 6 to 8 O at 2.22–3.13 Å
   Mg: 5 to 6 O at 1.93–2.58 Å
   As: 4 O at 1.64–1.91 Å
   O: 0 to 1 As at 1.64–1.91 Å, 0 to 3 Ca at 2.22–3.13 Å, 0 to 2 O at 1.18–1.39 Å, 0 to 1 Mg at 1.93–2.58 Å
2) P1, 516.6 Å³ per formula unit, relative energy 0 meV/atom
   Ca: 6 to 8 O at 2.24–3.15 Å
   Mg: 5 O at 1.92–2.35 Å
   As: 4 O at 1.64–1.90 Å
   O: 0 to 1 As at 1.64–1.90 Å, 0 to 3 Ca at 2.24–3.15 Å, 0 to 2 O at 1.20–1.44 Å, 0 to 1 Mg at 1.92–2.35 Å